Relaxed crystal structures (calculated, ±3 kJ/mol per atom)

NS
Space group Pbcn (No. 60), 32 atoms in the conventional cell
Cell: a = 8.711 Å, b = 8.660 Å, c = 6.898 Å
S ×8 at 0.8500 0.4193 0.7981; neighbours 2 N at 1.62 Å
S ×8 at 0.4771 0.2894 0.4432; neighbours 2 N at 1.63 Å
N ×4 at 0.0000 0.1056 0.7500; neighbours 2 S at 1.63 Å
N ×4 at 0.5000 0.9754 0.2500; neighbours 2 S at 1.63 Å
N ×8 at 0.3259 0.8139 0.8932; neighbours 2 S at 1.62 Å
Volume 32.5 Å³ per formula unit, formation energy 137 kJ/mol

---

N2S3
Space group Pmn2_1 (No. 31), 10 atoms in the conventional cell
Cell: a = 8.669 Å, b = 4.935 Å, c = 4.113 Å
S ×4 at 0.2204 0.2078 0.3772; neighbours 2 N at 1.67–1.75 Å
S ×2 at 0.0000 0.7752 0.4670; neighbours 2 N at 1.70 Å
N ×4 at 0.1553 0.9521 0.6041; neighbours 3 S at 1.67–1.75 Å
Volume 88.0 Å³ per formula unit, formation energy 320 kJ/mol

---

N3S5
Space group Pnma (No. 62), 32 atoms in the conventional cell
Cell: a = 7.249 Å, b = 13.149 Å, c = 6.231 Å
S ×8 at 0.5411 0.6171 0.8311; neighbours 1 N at 1.63 Å, 1 S at 2.09 Å
S ×4 at 0.6406 0.7500 0.6893; neighbours 2 S at 2.09 Å
S ×8 at 0.8026 0.6371 0.1729; neighbours 2 N at 1.58 Å
N ×4 at 0.7290 0.7500 0.1624; neighbours 2 S at 1.58 Å
N ×8 at 0.6872 0.5713 0.0060; neighbours 2 S at 1.59–1.63 Å
Volume 148.5 Å³ per formula unit, formation energy 502 kJ/mol

---

NS3
Space group Pnma (No. 62), 32 atoms in the conventional cell
Cell: a = 8.595 Å, b = 12.601 Å, c = 6.075 Å
S ×8 at 0.6423 0.1322 0.8382; neighbours 1 N at 1.61 Å, 1 S at 2.07 Å
S ×8 at 0.7354 0.1211 0.5244; neighbours 2 S at 2.07 Å
S ×8 at 0.5180 0.1322 0.3789; neighbours 1 N at 1.62 Å, 1 S at 2.07 Å
N ×4 at 0.5764 0.2500 0.8794; neighbours 2 S at 1.61 Å
N ×4 at 0.4474 0.2500 0.4122; neighbours 2 S at 1.62 Å
Volume 82.2 Å³ per formula unit, formation energy 200 kJ/mol

---

NS
Space group P2_1/c (No. 14), 8 atoms in the conventional cell
Cell: a = 4.214 Å, b = 4.410 Å, c = 7.304 Å, β = 109.39 °
S ×4 at 0.3154 0.7868 0.1571; neighbours 2 N at 1.60–1.62 Å
N ×4 at 0.3574 0.4269 0.1797; neighbours 2 S at 1.60–1.62 Å
Volume 32.0 Å³ per formula unit, formation energy 136 kJ/mol

---

SbNS2
Space group P-1 (No. 2), 16 atoms in the conventional cell
Cell: a = 5.730 Å, b = 6.872 Å, c = 9.420 Å, α = 77.40 °, β = 73.31 °, γ = 75.87 °
Sb ×2 at 0.0990 0.3116 0.3601; neighbours 2 N at 2.23–2.50 Å, 3 S at 2.44–2.82 Å
Sb ×2 at 0.6178 0.2087 0.0605; neighbours 1 N at 2.27 Å, 2 S at 2.37–2.49 Å
S ×2 at 0.6540 0.0611 0.5976; neighbours 1 N at 1.68 Å, 1 Sb at 2.61 Å
S ×2 at 0.1260 0.1773 0.7274; neighbours 2 N at 1.51–1.61 Å
S ×2 at 0.4721 0.4541 0.2416; neighbours 2 Sb at 2.44–2.49 Å
S ×2 at 0.2001 0.2088 0.0714; neighbours 2 Sb at 2.37–2.82 Å
N ×2 at 0.1130 0.3370 0.5898; neighbours 1 S at 1.51 Å, 2 Sb at 2.23–2.50 Å
N ×2 at 0.3943 0.0364 0.7337; neighbours 2 S at 1.61–1.68 Å, 1 Sb at 2.27 Å
Volume 85.0 Å³ per formula unit, formation energy 102 kJ/mol